Relaxed crystal structures (calculated, ±5 kJ/mol per atom)

### Ho12Co7
Space group P2_1/c (No. 14), 38 atoms in the conventional cell
Cell: a = 8.221 Å, b = 11.047 Å, c = 10.932 Å, β = 124.65 °
Ho ×4 at 0.2697 0.7050 0.0406; neighbours 5 Co at 2.90–3.05 Å, 12 Ho at 3.36–4.76 Å
Ho ×4 at 0.0024 0.8428 0.1606; neighbours 6 Co at 2.79–4.11 Å, 10 Ho at 3.30–3.54 Å
Ho ×4 at 0.6436 0.0043 0.8504; neighbours 6 Co at 2.81–3.90 Å, 10 Ho at 3.27–4.02 Å
Ho ×4 at 0.7271 0.9264 0.5871; neighbours 5 Co at 2.79–3.41 Å, 11 Ho at 3.29–4.76 Å
Ho ×4 at 0.2464 0.2978 0.1729; neighbours 5 Co at 2.72–3.54 Å, 12 Ho at 3.29–4.76 Å
Ho ×4 at 0.2265 0.9293 0.8021; neighbours 5 Co at 2.73–3.02 Å, 13 Ho at 3.27–4.76 Å
Co ×2 at 0.0000 0.5000 0.0000; neighbours 10 Ho at 2.83–4.11 Å
Co ×4 at 0.5908 0.6635 0.5333; neighbours 1 Co at 2.32 Å, 9 Ho at 2.72–3.54 Å
Co ×4 at 0.0072 0.4051 0.5960; neighbours 9 Ho at 2.73–3.85 Å, 1 Co at 2.92 Å
Co ×4 at 0.4097 0.8045 0.3451; neighbours 1 Co at 2.32 Å, 9 Ho at 2.79–3.90 Å
Volume 408.4 Å³ per formula unit, formation energy -339 kJ/mol

---

### HoCo5
Space group P6/mmm (No. 191), 6 atoms in the conventional cell
Cell: a = 4.907 Å, c = 3.945 Å
Ho ×1 at 0.0000 0.0000 0.0000; neighbours 18 Co at 2.83–3.15 Å, 2 Ho at 3.95 Å
Co ×2 at 0.3333 0.6667 0.0000; neighbours 9 Co at 2.43–2.83 Å, 3 Ho at 2.83 Å
Co ×3 at 0.5000 0.0000 0.5000; neighbours 8 Co at 2.43–2.45 Å, 4 Ho at 3.15 Å
Volume 82.3 Å³ per formula unit, formation energy -63 kJ/mol
Same arrangement of atoms: YbCu5, NdIr5, GdCu5, ErRh5

---

### Ho2Co17
Space group P6_3/mmc (No. 194), 38 atoms in the conventional cell
Cell: a = 8.266 Å, c = 8.061 Å
Ho ×2 at 0.0000 0.0000 0.7500; neighbours 18 Co at 2.92–3.23 Å, 5 Ho at 4.03–4.77 Å
Ho ×2 at 0.6667 0.3333 0.2500; neighbours 20 Co at 2.87–3.12 Å, 3 Ho at 4.77 Å
Co ×4 at 0.6667 0.3333 0.6066; neighbours 13 Co at 2.31–2.66 Å, 1 Ho at 2.87 Å
Co ×6 at 0.0000 0.5000 0.5000; neighbours 10 Co at 2.38–2.54 Å, 2 Ho at 3.12 Å
Co ×12 at 0.9543 0.6257 0.7500; neighbours 10 Co at 2.34–2.66 Å, 2 Ho at 2.92–2.98 Å
Co ×12 at 0.3324 0.1662 0.4792; neighbours 9 Co at 2.40–2.60 Å, 3 Ho at 3.01–3.23 Å
Volume 238.5 Å³ per formula unit, formation energy -169 kJ/mol
Same arrangement of atoms: Nd2Ni17, Tm2Ni17, Be17Hf2, Dy2Ni17